## Relaxed crystal structures (computed, machine-learned potential, ±1.2 kcal/mol per atom)

### MgSi2
Space group C2/m (No. 12), 24 atoms in the conventional cell
Cell: a = 10.013 Å, b = 3.681 Å, c = 11.919 Å, β = 101.91 °
Mg ×4 at 0.3419 0.5000 0.8633
Mg ×4 at 0.4725 0.0000 0.6712
Si ×4 at 0.2485 0.5000 0.6307
Si ×4 at 0.0744 0.5000 0.9362
Si ×4 at 0.1219 0.0000 0.8284
Si ×4 at 0.1234 0.0000 0.5295
Volume 53.7 Å³ per formula unit, formation energy 11 kcal/mol

### Mg5Si9
Space group P1 (No. 1), 28 atoms in the conventional cell
Cell: a = 7.449 Å, b = 7.591 Å, c = 10.651 Å, α = 100.47 °, β = 91.49 °, γ = 116.84 °
Mg ×1 at 0.7162 0.2857 0.2357
Mg ×1 at 0.8489 0.4769 0.5347
Mg ×1 at 0.7874 0.0376 0.4666
Mg ×1 at 0.1611 0.0693 0.6660
Mg ×1 at 0.4027 0.2016 0.4317
Mg ×1 at 0.3296 0.8022 0.5305
Mg ×1 at 0.4533 0.9947 0.9043
Mg ×1 at 0.4000 0.4084 0.1334
Mg ×1 at 0.2560 0.5012 0.8828
Mg ×1 at 0.8876 0.6754 0.0449
Si ×1 at 0.7352 0.9936 0.7113
Si ×1 at 0.5604 0.7929 0.0718
Si ×1 at 0.2329 0.4319 0.6107
Si ×1 at 0.6364 0.5910 0.3798
Si ×1 at 0.5871 0.6481 0.6052
Si ×1 at 0.0661 0.0632 0.2559
Si ×1 at 0.7951 0.6263 0.7774
Si ×1 at 0.1446 0.6184 0.2786
Si ×1 at 0.5389 0.3700 0.8631
Si ×1 at 0.0926 0.3621 0.3939
Si ×1 at 0.3129 0.0105 0.1426
Si ×1 at 0.9729 0.9878 0.8711
Si ×1 at 0.1352 0.6901 0.7370
Si ×1 at 0.4737 0.8815 0.2784
Si ×1 at 0.8803 0.0633 0.0748
Si ×1 at 0.0212 0.4117 0.0710
Si ×1 at 0.9928 0.8145 0.3869
Si ×1 at 0.5795 0.1902 0.6600
Volume 262.2 Å³ per formula unit, formation energy 47 kcal/mol

### Mg3Si4
Space group P2_1 (No. 4), 14 atoms in the conventional cell
Cell: a = 6.423 Å, b = 5.239 Å, c = 8.462 Å, β = 105.39 °
Mg ×2 at 0.6288 0.9690 0.5023
Mg ×2 at 0.4346 0.2977 0.8819
Mg ×2 at 0.0814 0.7188 0.8511
Si ×2 at 0.2137 0.0157 0.5641
Si ×2 at 0.9781 0.2757 0.6694
Si ×2 at 0.5208 0.2822 0.2310
Si ×2 at 0.2129 0.5642 0.1581
Volume 137.3 Å³ per formula unit, formation energy 13 kcal/mol